Relaxed crystal structures (calculated, machine-learned potential, ±0.03 eV per atom)

### MgPb2MnWO6
Space group Immm (No. 71), 22 atoms in the conventional cell
Cell: a = 5.774 Å, b = 6.212 Å, c = 8.309 Å
Mg ×2 at 0.5000 0.5000 0.5000; neighbours 4 O at 2.03 Å
Mn ×2 at 0.5000 0.0000 0.5000; neighbours 6 O at 2.25–2.27 Å
Pb ×4 at 0.0000 0.0000 0.3291; neighbours 6 O at 2.64–3.00 Å, 1 Pb at 2.84 Å
W ×2 at 0.0000 0.5000 0.5000; neighbours 6 O at 1.91–1.97 Å
O ×8 at 0.7570 0.2772 0.5000; neighbours 1 W at 1.97 Å, 1 Mg at 2.03 Å, 1 Mn at 2.27 Å, 2 Pb at 2.64 Å
O ×4 at 0.5000 0.0000 0.7705; neighbours 1 W at 1.91 Å, 1 Mn at 2.25 Å, 2 Pb at 3.00 Å
Volume 149.0 Å³ per formula unit, formation energy -17.75 eV per formula unit

### RbMgMn4O8
Space group P1 (No. 1), 14 atoms in the conventional cell
Cell: a = 3.046 Å, b = 7.377 Å, c = 7.412 Å, α = 90.07 °, β = 101.61 °, γ = 93.03 °
Rb ×1 at 0.5447 0.0062 0.0021; neighbours 10 O at 2.91–3.70 Å
Mg ×1 at 0.9757 0.5086 0.4972; neighbours 6 O at 1.95–2.15 Å
Mn ×1 at 0.8131 0.1634 0.4685; neighbours 6 O at 1.88–2.51 Å, 1 Mn at 2.79 Å
Mn ×1 at 0.2873 0.4960 0.1671; neighbours 6 O at 1.85–2.02 Å
Mn ×1 at 0.6590 0.4906 0.8277; neighbours 6 O at 1.90–2.29 Å
Mn ×1 at 0.2651 0.8435 0.5397; neighbours 5 O at 1.89–2.10 Å, 1 Mn at 2.79 Å
O ×1 at 0.8110 0.3563 0.2719; neighbours 3 Mn at 1.97–2.04 Å, 1 Mg at 1.98 Å, 1 Rb at 3.23 Å
O ×1 at 0.8807 0.9822 0.6492; neighbours 3 Mn at 1.88–2.10 Å, 2 Rb at 2.97–3.00 Å
O ×1 at 0.4357 0.6525 0.3845; neighbours 2 Mn at 1.94–1.97 Å, 2 Mg at 2.03 Å
O ×1 at 0.1430 0.3570 0.9529; neighbours 3 Mn at 1.85–2.17 Å, 2 Rb at 2.91–3.15 Å
O ×1 at 0.7582 0.6212 0.0623; neighbours 3 Mn at 1.93–1.96 Å, 2 Rb at 2.96–3.70 Å
O ×1 at 0.5292 0.3427 0.6005; neighbours 3 Mn at 1.97–2.51 Å, 2 Mg at 2.04–2.15 Å
O ×1 at 0.1872 0.0254 0.3568; neighbours 3 Mn at 1.88–2.12 Å, 2 Rb at 2.94–3.05 Å
O ×1 at 0.2102 0.6541 0.7196; neighbours 3 Mn at 1.92–2.29 Å, 1 Mg at 1.95 Å, 1 Rb at 3.32 Å
Volume 162.9 Å³ per formula unit, formation energy -28.98 eV per formula unit

### RbMgMn4O8
Space group P1 (No. 1), 14 atoms in the conventional cell
Cell: a = 3.093 Å, b = 7.140 Å, c = 7.411 Å, α = 91.40 °, β = 95.42 °, γ = 98.28 °
Rb ×1 at 0.4920 0.9460 0.0402; neighbours 11 O at 2.66–3.63 Å
Mg ×1 at 0.1055 0.2049 0.7503; neighbours 4 O at 1.88–1.96 Å
Mn ×1 at 0.7224 0.1606 0.4355; neighbours 5 O at 1.88–2.05 Å
Mn ×1 at 0.3400 0.4991 0.1906; neighbours 6 O at 1.85–2.01 Å
Mn ×1 at 0.6943 0.5279 0.8316; neighbours 6 O at 1.85–2.41 Å
Mn ×1 at 0.0800 0.8011 0.5135; neighbours 6 O at 1.90–2.40 Å
O ×1 at 0.8041 0.3544 0.2701; neighbours 3 Mn at 1.88–1.97 Å, 1 Rb at 3.31 Å
O ×1 at 0.7718 0.9787 0.6320; neighbours 1 Mg at 1.93 Å, 3 Mn at 1.93–2.40 Å, 2 Rb at 3.23–3.62 Å
O ×1 at 0.4560 0.6697 0.3868; neighbours 3 Mn at 1.85–2.14 Å, 1 Rb at 3.28 Å
O ×1 at 0.2664 0.3616 0.9597; neighbours 1 Mg at 1.88 Å, 3 Mn at 1.93–2.41 Å, 2 Rb at 3.20–3.63 Å
O ×1 at 0.8541 0.6318 0.0817; neighbours 3 Mn at 1.97–2.01 Å, 2 Rb at 2.66–2.81 Å
O ×1 at 0.6081 0.3195 0.6409; neighbours 2 Mg at 1.91–1.96 Å, 2 Mn at 1.97–2.00 Å
O ×1 at 0.1194 0.0166 0.3407; neighbours 3 Mn at 1.88–2.05 Å, 2 Rb at 2.67–2.80 Å
O ×1 at 0.1643 0.6701 0.7381; neighbours 3 Mn at 1.85–2.12 Å, 1 Rb at 2.95 Å
Volume 161.1 Å³ per formula unit, formation energy -27.56 eV per formula unit

### RbMg6MnO8
Space group P4/mmm (No. 123), 16 atoms in the conventional cell
Cell: a = 4.398 Å, c = 8.924 Å
Rb ×1 at 0.0000 0.0000 0.0000; neighbours 6 O at 2.20–2.51 Å
Mg ×1 at 0.5000 0.5000 0.5000; neighbours 6 O at 2.16–2.20 Å
Mg ×1 at 0.0000 0.0000 0.5000; neighbours 6 O at 1.95–2.20 Å
Mg ×4 at 0.5000 0.0000 0.2690; neighbours 6 O at 2.06–2.40 Å
Mn ×1 at 0.5000 0.5000 0.0000; neighbours 6 O at 2.20–2.30 Å
O ×2 at 0.5000 0.5000 0.2576; neighbours 5 Mg at 2.16–2.20 Å, 1 Mn at 2.30 Å
O ×2 at 0.0000 0.0000 0.2813; neighbours 5 Mg at 1.95–2.20 Å, 1 Rb at 2.51 Å
O ×2 at 0.5000 0.0000 0.0000; neighbours 2 Mn at 2.20 Å, 2 Rb at 2.20 Å, 2 Mg at 2.40 Å
O ×2 at 0.5000 0.0000 0.5000; neighbours 6 Mg at 2.06–2.20 Å
Volume 172.6 Å³ per formula unit, formation energy -38.10 eV per formula unit
Same arrangement of atoms: Mg6MnFeO8, KMg6YO8, CaMg6NiO8, Mg6YVO8

### RbMgMn4O8
Space group P1 (No. 1), 14 atoms in the conventional cell
Cell: a = 2.938 Å, b = 7.355 Å, c = 7.449 Å, α = 78.58 °, β = 79.57 °, γ = 82.54 °
Rb ×1 at 0.6097 0.9235 0.9416; neighbours 10 O at 2.60–3.61 Å
Mg ×1 at 0.2891 0.1654 0.2144; neighbours 5 O at 1.97–2.10 Å
Mn ×1 at 0.3587 0.8124 0.4736; neighbours 6 O at 1.87–2.34 Å
Mn ×1 at 0.0857 0.5259 0.1989; neighbours 6 O at 1.84–2.47 Å
Mn ×1 at 0.8660 0.4878 0.8336; neighbours 6 O at 1.91–1.99 Å
Mn ×1 at 0.6279 0.1928 0.5498; neighbours 6 O at 1.90–2.45 Å
O ×1 at 0.4679 0.6688 0.2687; neighbours 3 Mn at 1.84–2.01 Å, 1 Rb at 2.77 Å
O ×1 at 0.1628 0.0240 0.6321; neighbours 3 Mn at 1.90–2.10 Å, 2 Rb at 2.60–2.78 Å
O ×1 at 0.1370 0.3237 0.4109; neighbours 3 Mn at 1.91–1.97 Å, 1 Mg at 2.00 Å
O ×1 at 0.2612 0.6185 0.9316; neighbours 3 Mn at 1.92–1.99 Å, 2 Rb at 2.60–2.76 Å
O ×1 at 0.8102 0.3419 0.0890; neighbours 3 Mn at 1.98–2.47 Å, 2 Mg at 2.01–2.10 Å, 1 Rb at 3.61 Å
O ×1 at 0.8829 0.6756 0.6158; neighbours 3 Mn at 1.87–2.07 Å, 1 Rb at 3.24 Å
O ×1 at 0.7844 0.9897 0.3164; neighbours 2 Mg at 1.97–2.04 Å, 3 Mn at 1.98–2.45 Å, 2 Rb at 3.07–3.42 Å
O ×1 at 0.4435 0.3474 0.7643; neighbours 3 Mn at 1.91–2.09 Å, 1 Rb at 3.15 Å
Volume 154.4 Å³ per formula unit, formation energy -28.35 eV per formula unit

### MgMnRe2O8
Space group C2/m (No. 12), 24 atoms in the conventional cell
Cell: a = 8.860 Å, b = 6.169 Å, c = 5.621 Å, β = 96.08 °
Mg ×2 at 0.0000 0.0000 0.0000; neighbours 6 O at 2.02–2.12 Å
Mn ×2 at 0.0000 0.0000 0.5000; neighbours 6 O at 2.09–2.20 Å
Re ×4 at 0.1213 0.5000 0.1586; neighbours 5 O at 1.80–2.12 Å, 1 Re at 2.64 Å
O ×4 at 0.8822 0.5000 0.1647; neighbours 2 Re at 1.81–2.12 Å
O ×8 at 0.9025 0.7744 0.7451; neighbours 1 Re at 1.80 Å, 1 Mg at 2.12 Å, 1 Mn at 2.20 Å
O ×4 at 0.3295 0.5000 0.2122; neighbours 1 Re at 1.84 Å, 1 Mg at 2.02 Å, 1 Mn at 2.09 Å
Volume 152.7 Å³ per formula unit, formation energy -21.51 eV per formula unit

### MgMn8S8O24
Space group P-1 (No. 2), 41 atoms in the conventional cell
Cell: a = 5.370 Å, b = 8.345 Å, c = 13.051 Å, α = 86.54 °, β = 87.67 °, γ = 78.16 °
Mg ×1 at 0.5000 0.5000 0.0000
Mn ×2 at 0.3541 0.9096 0.0976; neighbours 5 O at 2.12–2.16 Å
Mn ×2 at 0.6642 0.6146 0.5667; neighbours 6 O at 2.11–2.28 Å
Mn ×2 at 0.0800 0.3015 0.7385; neighbours 6 O at 2.16–2.31 Å
Mn ×2 at 0.9226 0.1936 0.2536; neighbours 6 O at 2.19–2.27 Å
S ×2 at 0.5104 0.0250 0.3180; neighbours 3 O at 1.53–1.55 Å
S ×2 at 0.4878 0.4665 0.7874; neighbours 3 O at 1.53 Å
S ×2 at 0.0795 0.7665 0.4898; neighbours 3 O at 1.53–1.55 Å
S ×2 at 0.9357 0.7428 0.0003; neighbours 3 O at 1.52–1.56 Å
O ×2 at 0.7056 0.4575 0.7067; neighbours 1 S at 1.54 Å, 2 Mn at 2.17–2.20 Å
O ×2 at 0.3117 0.0523 0.2323; neighbours 1 S at 1.55 Å, 2 Mn at 2.16–2.19 Å
O ×2 at 0.3104 0.1233 0.9982; neighbours 1 S at 1.55 Å, 2 Mn at 2.12 Å
O ×2 at 0.6861 0.3726 0.5037; neighbours 1 S at 1.53 Å, 2 Mn at 2.11–2.21 Å
O ×2 at 0.9089 0.1917 0.0862; neighbours 1 S at 1.52 Å, 1 Mn at 2.19 Å
O ×2 at 0.1056 0.3080 0.5713; neighbours 1 S at 1.55 Å, 2 Mn at 2.18–2.28 Å
O ×2 at 0.7649 0.4602 0.2632; neighbours 1 S at 1.53 Å, 2 Mn at 2.22–2.31 Å
O ×2 at 0.2325 0.0404 0.7374; neighbours 1 S at 1.54 Å, 2 Mn at 2.16–2.27 Å
O ×2 at 0.0643 0.7694 0.1012; neighbours 1 S at 1.56 Å, 2 Mn at 2.13–2.29 Å
O ×2 at 0.9462 0.7641 0.5959; neighbours 1 S at 1.53 Å, 2 Mn at 2.19–2.21 Å
O ×2 at 0.5447 0.7120 0.1974; neighbours 1 S at 1.54 Å, 2 Mn at 2.15–2.19 Å
O ×2 at 0.4494 0.8023 0.6645; neighbours 1 S at 1.53 Å, 2 Mn at 2.19–2.22 Å
Volume 571.1 Å³ per formula unit, formation energy -65.89 eV per formula unit

### Sr4MgMn2S2O6
Space group P-4m2 (No. 115), 15 atoms in the conventional cell
Cell: a = 3.808 Å, c = 16.282 Å
Sr ×2 at 0.0000 0.5000 0.1904; neighbours 4 O at 2.51 Å, 4 S at 3.10 Å
Sr ×2 at 0.0000 0.5000 0.4177; neighbours 9 O at 2.44–2.81 Å
Mg ×1 at 0.0000 0.0000 0.0000; neighbours 4 S at 2.46 Å
Mn ×2 at 0.5000 0.0000 0.3093; neighbours 5 O at 1.93–2.00 Å
S ×2 at 0.5000 0.0000 0.0959; neighbours 2 Mg at 2.46 Å, 4 Sr at 3.10 Å
O ×2 at 0.0000 0.0000 0.2905; neighbours 2 Mn at 1.93 Å, 4 Sr at 2.51–2.81 Å
O ×2 at 0.5000 0.5000 0.2915; neighbours 2 Mn at 1.93 Å, 4 Sr at 2.52–2.80 Å
O ×2 at 0.5000 0.0000 0.4323; neighbours 1 Mn at 2.00 Å, 5 Sr at 2.44–2.70 Å
Volume 236.2 Å³ per formula unit, formation energy -38.27 eV per formula unit
Same arrangement of atoms: Sr4MgFe2S2O6, Sr4MgCo2S2O6